## Crystal structure (calculated, ±5 kJ/mol per atom)

### Mg8Ir23P8
Space group P2/m (No. 10), 39 atoms in the conventional cell
Cell: a = 8.514 Å, b = 3.937 Å, c = 16.883 Å, β = 90.03 °
Mg ×2 at 0.2924 0.5000 0.7947; neighbours 4 P at 2.71–2.79 Å, 9 Ir at 2.75–3.23 Å, 1 Mg at 3.26 Å
Mg ×2 at 0.7889 0.5000 0.7098; neighbours 4 P at 2.69–2.81 Å, 9 Ir at 2.80–3.21 Å, 1 Mg at 3.27 Å
Mg ×2 at 0.9072 0.5000 0.8941; neighbours 9 Ir at 2.73–3.08 Å, 4 P at 2.75 Å, 1 Mg at 3.27 Å
Mg ×2 at 0.4078 0.5000 0.6106; neighbours 9 Ir at 2.74–3.03 Å, 4 P at 2.74 Å, 1 Mg at 3.26 Å
P ×2 at 0.7429 0.0000 0.8160; neighbours 5 Ir at 2.36–2.46 Å, 4 Mg at 2.69–2.75 Å
P ×2 at 0.2430 0.0000 0.6875; neighbours 5 Ir at 2.34–2.43 Å, 4 Mg at 2.71–2.74 Å
P ×2 at 0.1332 0.0000 0.8796; neighbours 5 Ir at 2.29–2.41 Å, 4 Mg at 2.76–2.79 Å
P ×2 at 0.6307 0.0000 0.6223; neighbours 5 Ir at 2.28–2.42 Å, 4 Mg at 2.74–2.81 Å
Ir ×2 at 0.6010 0.5000 0.8461; neighbours 2 P at 2.37 Å, 6 Ir at 2.71–2.81 Å, 3 Mg at 2.73–2.80 Å
Ir ×2 at 0.0975 0.5000 0.6531; neighbours 2 P at 2.40 Å, 7 Ir at 2.71–2.82 Å, 3 Mg at 2.74–2.91 Å
Ir ×2 at 0.6874 0.0000 0.9531; neighbours 1 P at 2.36 Å, 7 Ir at 2.57–2.78 Å, 2 Mg at 2.89 Å
Ir ×2 at 0.1957 0.0000 0.5506; neighbours 1 P at 2.35 Å, 9 Ir at 2.68–2.75 Å, 2 Mg at 2.86 Å
Ir ×2 at 0.4065 0.0000 0.8969; neighbours 1 P at 2.34 Å, 7 Ir at 2.57–2.77 Å, 2 Mg at 2.79 Å
Ir ×2 at 0.8995 0.0000 0.6036; neighbours 1 P at 2.31 Å, 9 Ir at 2.68–2.80 Å, 2 Mg at 2.82 Å
Ir ×2 at 0.2101 0.5000 0.9520; neighbours 2 P at 2.41 Å, 6 Ir at 2.68–2.78 Å, 3 Mg at 2.75–2.79 Å
Ir ×2 at 0.7042 0.5000 0.5482; neighbours 2 P at 2.42 Å, 7 Ir at 2.65–2.75 Å, 3 Mg at 2.74–2.85 Å
Ir ×2 at 0.4976 0.0000 0.7393; neighbours 3 P at 2.28–2.46 Å, 3 Ir at 2.77–2.81 Å, 6 Mg at 2.79–3.21 Å
Ir ×2 at 0.9987 0.0000 0.7619; neighbours 3 P at 2.29–2.43 Å, 6 Mg at 2.80–3.23 Å, 3 Ir at 2.80–2.82 Å
Ir ×1 at 0.0000 0.0000 0.0000; neighbours 2 P at 2.33 Å, 4 Mg at 2.77 Å, 6 Ir at 2.78 Å
Ir ×1 at 0.5000 0.0000 0.5000; neighbours 2 P at 2.34 Å, 6 Ir at 2.73–2.75 Å, 4 Mg at 2.83 Å
Ir ×1 at 0.0000 0.5000 0.5000; neighbours 12 Ir at 2.65–2.77 Å
Volume 566.0 Å³ per formula unit, formation energy -1353 kJ/mol